NaMgLaTeO6 polymorphs (computed, ±1.5 kcal/mol)

A) Cm, 118.3 Å³ per formula unit, energy above the lowest 3.7 kcal/mol; a = 9.517 Å, b = 5.505 Å, c = 5.538 Å, β = 125.4 °
   Na (0.248, 0.000, 0.740): 11 O at 2.40–3.03 Å
   La (0.250, 0.500, 0.257): 12 O at 2.39–3.15 Å
   Mg (0.000, 0.000, 0.001): 6 O at 2.05–2.06 Å
   Te (0.499, 0.000, 0.500): 6 O at 1.90 Å
   O (0.541, 0.242, 0.302): 1 Te at 1.91 Å, 1 Mg at 2.05 Å, 2 Na at 2.50–3.03 Å, 2 La at 2.52–3.00 Å
   O (0.460, 0.243, 0.699): 1 Te at 1.90 Å, 1 Mg at 2.05 Å, 2 La at 2.51–3.01 Å, 2 Na at 2.54–2.97 Å
   O (0.760, 0.500, 0.185): 1 Te at 1.90 Å, 1 Mg at 2.06 Å, 1 Na at 2.40 Å, 2 La at 2.79 Å
   O (0.739, 0.000, 0.815): 1 Te at 1.91 Å, 1 Mg at 2.06 Å, 2 La at 2.39–3.15 Å, 2 Na at 2.79 Å

B) P2_1/m, 119.6 Å³ per formula unit, energy above the lowest 0.0 kcal/mol; a = 5.546 Å, b = 5.511 Å, c = 7.829 Å, β = 90.3 °
   Na (0.262, 0.250, 0.501): 7 O at 2.41–2.80 Å
   La (0.256, 0.250, 0.999): 12 O at 2.44–3.11 Å
   Mg (0.248, 0.750, 0.268): 6 O at 1.97–2.18 Å
   Te (0.756, 0.250, 0.256): 6 O at 1.84–1.98 Å
   O (0.695, 0.250, 0.007): 1 Te at 1.98 Å, 1 Mg at 2.18 Å, 4 La at 2.44–3.11 Å
   O (0.829, 0.250, 0.486): 1 Te at 1.84 Å, 1 Mg at 1.97 Å, 3 Na at 2.41–2.80 Å
   O (0.516, 0.495, 0.264): 1 Te at 1.89 Å, 1 Mg at 2.05 Å, 2 Na at 2.62–2.70 Å, 2 La at 2.80–2.86 Å
   O (0.005, 0.509, 0.799): 1 Te at 1.92 Å, 1 Mg at 2.07 Å, 2 La at 2.53 Å

* * *

NaMgLaWO6 polymorphs

A) P4/nmm, 119.5 Å³ per formula unit, relative energy 5.8 kcal/mol
   Na: 12 O at 2.75–2.88 Å
   La: 12 O at 2.67–2.75 Å
   Mg: 6 O at 2.01–2.04 Å
   W: 6 O at 1.82–2.04 Å
   O: 1 W at 1.82–2.04 Å, 1 Mg at 2.01–2.04 Å, 0 to 4 La at 2.67–2.75 Å, 0 to 4 Na at 2.75–2.88 Å
B) C2/m, 118.8 Å³ per formula unit, relative energy 0.3 kcal/mol
   Na: 10 O at 2.50–3.04 Å
   La: 12 O at 2.47–3.06 Å
   Mg: 6 O at 2.04–2.08 Å
   W: 6 O at 1.81–2.08 Å
   O: 1 W at 1.81–2.08 Å, 1 Mg at 2.04–2.08 Å, 0 to 4 Na at 2.50–3.04 Å, 0 to 4 La at 2.47–3.06 Å
C) P2_1/m, 118.7 Å³ per formula unit, relative energy 0.0 kcal/mol
   Na: 7 O at 2.39–2.79 Å
   La: 12 O at 2.37–3.14 Å
   Mg: 6 O at 2.04–2.08 Å
   W: 6 O at 1.81–2.09 Å
   O: 1 W at 1.81–2.09 Å, 1 Mg at 2.04–2.08 Å, 0 to 3 Na at 2.39–2.79 Å, 0 to 4 La at 2.37–3.14 Å

* * *

NaMgMoO3 polymorphs (±0.9 kcal/mol)

a) R3m, 73.6 Å³ per formula unit, energy above the lowest 7.4 kcal/mol
   Na: 9 O at 2.26–3.02 Å
   Mg: 3 O at 1.95 Å
   Mo: 6 O at 2.08–2.16 Å
   O: 1 Mg at 1.95 Å, 2 Mo at 2.08–2.16 Å, 3 Na at 2.26–3.02 Å

b) P4mm, 106.7 Å³ per formula unit, energy above the lowest 0.0 kcal/mol
   Na: 4 O at 2.76 Å
   Mg: 4 O at 2.00 Å
   Mo: 5 O at 1.74–2.06 Å
   O: 2 Mg at 2.00 Å, 2 Mo at 2.06 Å
   O: 1 Mo at 1.74 Å, 4 Na at 2.76 Å